Relaxed crystal structures (computed, from a machine-learned potential, ±0.05 eV per atom)

### Ho2Fe14C
Space group P4_2/mnm (No. 136), 68 atoms in the conventional cell
Cell: a = 8.704 Å, c = 11.733 Å
Ho ×4 at 0.2415 0.7585 0.5000; neighbours 16 Fe at 2.96–3.23 Å, 2 Ho at 3.64 Å
Ho ×4 at 0.1442 0.8558 0.0000; neighbours 1 C at 2.78 Å, 16 Fe at 3.00–3.34 Å, 3 Ho at 3.55–3.64 Å
Fe ×8 at 0.9032 0.9032 0.2025; neighbours 9 Fe at 2.36–2.75 Å, 3 Ho at 3.10–3.20 Å
Fe ×16 at 0.9360 0.7260 0.3782; neighbours 1 C at 1.99 Å, 10 Fe at 2.45–2.86 Å, 2 Ho at 3.00–3.03 Å
Fe ×8 at 0.3163 0.3163 0.7549; neighbours 12 Fe at 2.61–2.78 Å, 2 Ho at 2.96–3.03 Å
Fe ×16 at 0.9649 0.6424 0.1748; neighbours 10 Fe at 2.36–2.61 Å, 2 Ho at 2.96–3.18 Å
Fe ×4 at 0.0000 0.5000 0.0000; neighbours 8 Fe at 2.42–2.49 Å, 4 Ho at 3.08–3.34 Å
Fe ×4 at 0.5000 0.5000 0.1078; neighbours 2 C at 2.04 Å, 9 Fe at 2.45–2.78 Å, 2 Ho at 3.23 Å
C ×4 at 0.3700 0.6300 0.0000; neighbours 6 Fe at 1.99–2.04 Å, 1 Ho at 2.78 Å
Volume 222.2 Å³ per formula unit, formation energy -0.75 eV per formula unit
Same arrangement of atoms: Gd2Fe14C, Dy2Fe14C, Tm2Fe14C, Er2Fe14C

### HoFeC2
Space group Amm2 (No. 38), 8 atoms in the conventional cell
Cell: a = 3.502 Å, b = 4.538 Å, c = 5.993 Å
Ho ×2 at 0.0000 0.5000 0.5047; neighbours 8 C at 2.59–2.65 Å, 8 Fe at 2.94–4.03 Å, 8 Ho at 3.50–4.54 Å
Fe ×2 at 0.5000 0.5000 0.1108; neighbours 4 C at 1.94–1.99 Å, 8 Ho at 2.94–4.03 Å, 2 Fe at 3.50 Å
C ×4 at 0.5000 0.6543 0.7998; neighbours 1 C at 1.40 Å, 2 Fe at 1.94–1.99 Å, 4 Ho at 2.59–2.65 Å
Volume 47.6 Å³ per formula unit, formation energy -1.22 eV per formula unit

### Ho2Fe17C3
Space group P6_3/mmc (No. 194), 44 atoms in the conventional cell
Cell: a = 8.624 Å, c = 8.336 Å
Ho ×2 at 0.0000 0.0000 0.7500; neighbours 3 C at 2.47 Å, 18 Fe at 3.08–3.37 Å, 2 Ho at 4.17 Å
Ho ×2 at 0.3333 0.6667 0.7500; neighbours 3 C at 2.51 Å, 20 Fe at 2.98–3.25 Å
Fe ×12 at 0.3805 0.0520 0.7500; neighbours 1 C at 1.86 Å, 10 Fe at 2.39–2.72 Å, 2 Ho at 3.08–3.14 Å
Fe ×4 at 0.3333 0.6667 0.1074; neighbours 13 Fe at 2.38–2.72 Å, 1 Ho at 2.98 Å
Fe ×12 at 0.1685 0.3369 0.5196; neighbours 1 C at 1.92 Å, 9 Fe at 2.48–2.68 Å, 3 Ho at 3.12–3.37 Å
Fe ×6 at 0.5000 0.0000 0.5000; neighbours 10 Fe at 2.46–2.65 Å, 2 Ho at 3.25 Å
C ×6 at 0.1653 0.3306 0.7500; neighbours 4 Fe at 1.86–1.92 Å, 2 Ho at 2.47–2.51 Å
Volume 268.4 Å³ per formula unit, formation energy -1.27 eV per formula unit
Same arrangement of atoms: Er2Fe17C3, Y2Fe17C3, Tm2Fe17C3, Dy2Mn17C3

### Ho2Fe17C
Space group Amm2 (No. 38), 80 atoms in the conventional cell
Cell: a = 8.263 Å, b = 8.511 Å, c = 14.819 Å
Ho ×2 at 0.5000 0.5000 0.8321; neighbours 2 C at 2.49 Å, 20 Fe at 2.95–3.27 Å
Ho ×2 at 0.0000 0.0000 0.6663; neighbours 20 Fe at 2.94–3.19 Å
Ho ×2 at 0.5000 0.5000 0.5027; neighbours 2 C at 2.46 Å, 18 Fe at 2.97–3.37 Å, 2 Ho at 4.13 Å
Ho ×2 at 0.0000 0.0000 0.9997; neighbours 18 Fe at 2.99–3.32 Å, 2 Ho at 4.13 Å
Fe ×4 at 0.5000 0.1392 0.8090; neighbours 1 C at 1.86 Å, 10 Fe at 2.37–2.70 Å, 2 Ho at 3.09–3.11 Å
Fe ×4 at 0.5000 0.1456 0.5268; neighbours 1 C at 1.86 Å, 10 Fe at 2.40–2.69 Å, 2 Ho at 3.04–3.14 Å
Fe ×4 at 0.5000 0.7058 0.6646; neighbours 11 Fe at 2.40–3.50 Å, 2 Ho at 2.97–3.04 Å
Fe ×4 at 0.0000 0.3568 0.6852; neighbours 11 Fe at 2.44–3.53 Å, 2 Ho at 3.01–3.05 Å
Fe ×4 at 0.0000 0.3495 0.9784; neighbours 11 Fe at 2.43–3.53 Å, 2 Ho at 2.99–3.07 Å
Fe ×4 at 0.0000 0.7924 0.8356; neighbours 11 Fe at 2.44–3.53 Å, 2 Ho at 3.01–3.07 Å
Fe ×4 at 0.1429 0.5000 0.8332; neighbours 13 Fe at 2.36–2.77 Å, 1 Ho at 2.95 Å
Fe ×4 at 0.3554 0.0000 0.6667; neighbours 13 Fe at 2.39–2.77 Å, 1 Ho at 2.94 Å
Fe ×8 at 0.2683 0.7498 0.9165; neighbours 1 C at 1.91 Å, 9 Fe at 2.48–2.67 Å, 3 Ho at 3.12–3.31 Å
Fe ×4 at 0.2679 0.5000 0.6663; neighbours 9 Fe at 2.47–2.68 Å, 3 Ho at 3.09–3.32 Å
Fe ×8 at 0.2305 0.7490 0.5836; neighbours 9 Fe at 2.46–2.67 Å, 3 Ho at 3.11–3.30 Å
Fe ×4 at 0.2285 0.0000 0.8328; neighbours 9 Fe at 2.46–2.67 Å, 3 Ho at 3.11–3.37 Å
Fe ×8 at 0.2481 0.2490 0.7491; neighbours 10 Fe at 2.44–2.62 Å, 2 Ho at 3.19–3.23 Å
Fe ×4 at 0.2467 0.0000 0.5016; neighbours 10 Fe at 2.43–2.64 Å, 2 Ho at 3.18–3.27 Å
C ×4 at 0.5000 0.2481 0.9174; neighbours 4 Fe at 1.86–1.91 Å, 2 Ho at 2.46–2.49 Å
Volume 260.5 Å³ per formula unit, formation energy -0.35 eV per formula unit